Relaxed crystal structures (calculated, machine-learned potential, ±0.03 eV per atom)

Rb3AsF6
Space group Fm-3m (No. 225), 40 atoms in the conventional cell
Cell: a = 9.253 Å
Rb ×8 at 0.7500 0.2500 0.2500; neighbours 12 F at 3.28 Å
Rb ×4 at 0.0000 0.5000 0.0000; neighbours 6 F at 2.59 Å
As ×4 at 0.5000 0.5000 0.0000; neighbours 6 F at 2.03 Å
F ×24 at 0.7197 0.5000 0.0000; neighbours 1 As at 2.03 Å, 5 Rb at 2.59–3.28 Å
Volume 198.1 Å³ per formula unit, formation energy -25.89 eV per formula unit
Same arrangement of atoms: Cs3FeF6, Rb3TmCl6, Rb3AsCl6, Rb3TbCl6

---

Li3Co2FeO6
Space group C2/m (No. 12), 24 atoms in the conventional cell
Cell: a = 12.506 Å, b = 2.844 Å, c = 5.740 Å, β = 104.37 °
Li ×4 at 0.8299 0.5000 0.6681; neighbours 6 O at 1.99–2.14 Å
Li ×2 at 0.0000 0.0000 0.0000; neighbours 6 O at 2.05–2.13 Å
Fe ×2 at 0.0000 0.0000 0.5000; neighbours 6 O at 2.00 Å
Co ×4 at 0.8323 0.5000 0.1636; neighbours 6 O at 1.90–1.95 Å
O ×4 at 0.8342 0.0000 0.3928; neighbours 2 Co at 1.93 Å, 3 Li at 1.99–2.14 Å, 1 Fe at 2.01 Å
O ×4 at 0.5067 0.0000 0.7475; neighbours 1 Co at 1.95 Å, 2 Fe at 2.00 Å, 3 Li at 2.05–2.14 Å
O ×4 at 0.6756 0.5000 0.0640; neighbours 3 Co at 1.90–1.92 Å, 3 Li at 2.11–2.13 Å
Volume 98.9 Å³ per formula unit, formation energy -21.79 eV per formula unit